Ag3Ge polymorphs (computed, ±0.6 kcal/mol)

1) Pm-3m, 67.3 Å³ per formula unit, relative energy 0.4 kcal/mol
   Ag: 4 Ge at 2.88 Å, 8 Ag at 2.88 Å
   Ge: 12 Ag at 2.88 Å

2) P-6m2, 68.0 Å³ per formula unit, relative energy 0.0 kcal/mol
   Ag: 12 Ag at 2.87–2.91 Å
   Ag: 3 Ge at 2.85 Å, 9 Ag at 2.87–2.91 Å
   Ge: 6 Ag at 2.85 Å

3) Fm-3m, 67.8 Å³ per formula unit, relative energy 1.9 kcal/mol
   Ag: 4 Ge at 2.80 Å, 10 Ag at 2.80–3.24 Å
   Ag: 8 Ag at 2.80 Å, 6 Ge at 3.24 Å
   Ge: 14 Ag at 2.80–3.24 Å

Crystal structures (±0.05 eV per atom)

### Li2AgGe
Space group Fm-3m (No. 225), 16 atoms in the conventional cell
Cell: a = 6.171 Å
Li ×8 at 0.2500 0.2500 0.2500
Ag ×4 at 0.0000 0.0000 0.0000
Ge ×4 at 0.5000 0.5000 0.5000
Volume 58.7 Å³ per formula unit, formation energy -0.78 eV per formula unit

### Ca2Pt2In
Space group C2/c (No. 15), 20 atoms in the conventional cell
Cell: a = 10.008 Å, b = 5.677 Å, c = 8.065 Å, β = 104.29 °
Ca ×8 at 0.3507 0.1461 0.3506
In ×4 at 0.5000 0.6511 0.2500
Pt ×8 at 0.3646 0.3614 0.9976
Volume 111.0 Å³ per formula unit, formation energy -4.16 eV per formula unit

AgGeO3 polymorphs (±3 kJ/mol)

1) P2/m, 53.1 Å³ per formula unit, energy above the lowest 10.0 kJ/mol; a = 5.167 Å, b = 2.939 Å, c = 6.990 Å, β = 90.4 °
   Ag (0.019, 0.500, 0.751): 6 O at 2.11–2.54 Å
   Ge (0.500, 0.000, 0.000): 6 O at 1.79–1.95 Å
   Ge (0.500, 0.000, 0.500): 6 O at 1.80–1.95 Å
   O (0.253, 0.500, 0.023): 2 Ge at 1.95 Å, 2 Ag at 2.12–2.25 Å
   O (0.255, 0.500, 0.474): 2 Ge at 1.95 Å, 2 Ag at 2.11–2.29 Å
   O (0.418, 0.000, 0.750): 2 Ge at 1.79 Å, 2 Ag at 2.54 Å

2) Pmma, 64.9 Å³ per formula unit, energy above the lowest 0.3 kJ/mol; a = 7.922 Å, b = 3.067 Å, c = 5.339 Å
   Ag (0.000, 0.000, 0.500): 4 O at 2.09 Å
   Ge (0.750, 0.500, 0.936): 4 O at 1.75–1.79 Å
   O (0.570, 0.500, 0.746): 1 Ge at 1.75 Å, 2 Ag at 2.09 Å
   O (0.250, 0.000, 0.892): 2 Ge at 1.79 Å

3) Cmce, 64.8 Å³ per formula unit, energy above the lowest 0.0 kJ/mol; a = 6.148 Å, b = 10.643 Å, c = 7.927 Å
   Ag (0.244, 0.500, 0.000): 4 O at 2.09 Å
   Ge (0.500, 0.282, 0.249): 4 O at 1.75–1.79 Å
   O (0.000, 0.384, 0.424): 1 Ge at 1.75 Å, 2 Ag at 2.09 Å
   O (0.500, 0.372, 0.435): 1 Ge at 1.75 Å, 2 Ag at 2.09 Å
   O (0.750, 0.804, 0.750): 2 Ge at 1.79 Å